# Relaxed crystal structures (computed, ±0.04 eV/atom)

### UO4
Space group I4/mmm (No. 139), 10 atoms in the conventional cell
Cell: a = 4.543 Å, c = 8.230 Å
U ×2 at 0.5000 0.5000 0.5000; neighbours 6 O at 1.78–2.27 Å
O ×4 at 0.5000 0.5000 0.7163; neighbours 1 U at 1.78 Å
O ×4 at 0.5000 0.0000 0.0000; neighbours 2 U at 2.27 Å
Volume 84.9 Å³ per formula unit, formation energy -1.987 eV/atom
Same arrangement of atoms: PbF4, SnF4

### UO3
Space group P2_1 (No. 4), 40 atoms in the conventional cell
Cell: a = 4.076 Å, b = 14.147 Å, c = 10.517 Å, β = 93.91 °
U ×2 at 0.4319 0.4999 0.6941; neighbours 6 O at 1.95–2.13 Å
U ×2 at 0.2013 0.2305 0.8060; neighbours 8 O at 1.77–3.08 Å
U ×2 at 0.0025 0.4788 0.0048; neighbours 8 O at 1.82–3.01 Å
U ×2 at 0.0769 0.2254 0.3136; neighbours 8 O at 1.76–3.02 Å
U ×2 at 0.4336 0.9598 0.6937; neighbours 6 O at 1.92–2.14 Å
O ×2 at 0.5751 0.1421 0.3240; neighbours 3 U at 2.02–2.37 Å
O ×2 at 0.4764 0.4809 0.5010; neighbours 2 U at 2.07–2.13 Å
O ×2 at 0.9528 0.7293 0.8551; neighbours 1 U at 1.77 Å
O ×2 at 0.1619 0.7300 0.2969; neighbours 2 U at 1.77–2.88 Å
O ×2 at 0.5305 0.0105 0.1081; neighbours 3 U at 2.08–2.45 Å
O ×2 at 0.8836 0.7230 0.5184; neighbours 1 U at 1.76 Å
O ×2 at 0.3771 0.0933 0.7131; neighbours 2 U at 1.92–2.31 Å
O ×2 at 0.9974 0.3632 0.9290; neighbours 2 U at 1.82–2.46 Å
O ×2 at 0.6364 0.8644 0.2868; neighbours 2 U at 1.95–2.25 Å
O ×2 at 0.9400 0.9344 0.7429; neighbours 4 U at 2.12–3.02 Å
O ×2 at 0.5300 0.4485 0.1049; neighbours 3 U at 2.12–2.37 Å
O ×2 at 0.4692 0.7302 0.0757; neighbours 2 U at 1.77–3.08 Å
O ×2 at 0.4249 0.8212 0.6711; neighbours 3 U at 1.98–2.47 Å
O ×2 at 0.9374 0.5342 0.7279; neighbours 4 U at 2.12–3.01 Å
O ×2 at 0.0040 0.5965 0.0745; neighbours 2 U at 1.82–2.45 Å
Volume 60.5 Å³ per formula unit, formation energy -3.152 eV/atom

### U4O7
Space group C2/c (No. 15), 44 atoms in the conventional cell
Cell: a = 12.174 Å, b = 5.486 Å, c = 10.889 Å, β = 116.64 °
U ×8 at 0.8713 0.0169 0.8158; neighbours 7 O at 2.34–2.38 Å
U ×8 at 0.8719 0.4913 0.5564; neighbours 7 O at 2.28–2.42 Å
O ×8 at 0.7614 0.7552 0.6315; neighbours 4 U at 2.34–2.40 Å
O ×8 at 0.7476 0.2554 0.6230; neighbours 4 U at 2.28–2.36 Å
O ×8 at 0.9973 0.2492 0.0106; neighbours 4 U at 2.30–2.42 Å
O ×4 at 0.0000 0.2541 0.7500; neighbours 4 U at 2.37 Å
Volume 162.5 Å³ per formula unit, formation energy -3.527 eV/atom

# Relaxed crystal structure (±4 kJ/mol per atom)

### UO3
Space group I4_1/amd (No. 141), 64 atoms in the conventional cell, origin choice 2
Cell: a = 6.901 Å, c = 19.917 Å
U ×8 at 0.2500 0.2500 0.2500
U ×8 at 0.0000 0.7500 0.9380
O ×16 at 0.2588 0.7500 0.3161
O ×16 at 0.7979 0.2500 0.1578
O ×16 at 0.6962 0.2500 0.0145
Volume 59.3 Å³ per formula unit, formation energy -1236 kJ/mol